## Relaxed crystal structure (computed, ±0.03 eV per atom)

BaFeF5
Space group P2_1/c (No. 14), 56 atoms in the conventional cell
Cell: a = 9.481 Å, b = 7.866 Å, c = 14.289 Å, β = 128.04 °
Ba ×4 at 0.8330 0.2131 0.1449; neighbours 11 F at 2.67–3.48 Å
Ba ×4 at 0.2745 0.2842 0.0447; neighbours 10 F at 2.63–3.05 Å
Fe ×4 at 0.7123 0.2924 0.3402; neighbours 6 F at 1.89–2.02 Å
Fe ×4 at 0.3104 0.1913 0.3158; neighbours 6 F at 1.89–1.96 Å
F ×4 at 0.8449 0.9441 0.6671; neighbours 1 Fe at 1.95 Å, 3 Ba at 2.71–2.82 Å
F ×4 at 0.6217 0.4790 0.2185; neighbours 2 Fe at 1.96–2.02 Å, 2 Ba at 3.05–3.48 Å
F ×4 at 0.7708 0.4535 0.4579; neighbours 1 Fe at 1.90 Å, 2 Ba at 2.63–2.69 Å
F ×4 at 0.2160 0.3804 0.3470; neighbours 1 Fe at 1.93 Å, 3 Ba at 2.67–3.21 Å
F ×4 at 0.4627 0.1958 0.7878; neighbours 2 Fe at 1.94–2.00 Å, 1 Ba at 2.76 Å
F ×4 at 0.1226 0.2768 0.6510; neighbours 1 Fe at 1.90 Å, 2 Ba at 2.69 Å
F ×4 at 0.6116 0.3454 0.7032; neighbours 1 Fe at 1.90 Å, 2 Ba at 2.73 Å
F ×4 at 0.7723 0.3849 0.9490; neighbours 1 Fe at 1.90 Å, 2 Ba at 2.65–2.83 Å
F ×4 at 0.9326 0.2135 0.8657; neighbours 1 Fe at 1.89 Å, 2 Ba at 2.67–2.74 Å
F ×4 at 0.5035 0.6838 0.0184; neighbours 1 Fe at 1.89 Å, 2 Ba at 2.67–2.77 Å
Volume 104.9 Å³ per formula unit, formation energy -23.29 eV per formula unit

---

## Relaxed crystal structures (±3 kJ/mol per atom)

### Ba7Fe6O2F32
Space group C2/m (No. 12), 94 atoms in the conventional cell
Cell: a = 16.897 Å, b = 11.624 Å, c = 7.481 Å, β = 100.24 °
Ba ×2; neighbours 10 F at 2.74–2.81 Å
Ba ×4; neighbours 12 F at 2.68–3.15 Å
Ba ×8; neighbours 10 F at 2.56–3.26 Å, 1 O at 3.07 Å
Fe ×4; neighbours 6 F at 1.90–1.93 Å
Fe ×8; neighbours 6 F at 1.90–1.99 Å
O ×4; neighbours 2 Ba at 3.07 Å
F ×8; neighbours 1 Fe at 1.91 Å, 2 Ba at 2.62–2.74 Å
F ×8; neighbours 1 Fe at 1.90 Å, 2 Ba at 2.69–3.15 Å
F ×8; neighbours 1 Fe at 1.90 Å, 2 Ba at 2.64–2.83 Å
F ×8; neighbours 1 Fe at 1.95 Å, 3 Ba at 2.74–2.86 Å
F ×8; neighbours 1 Fe at 1.92 Å, 3 Ba at 2.67–2.89 Å
F ×8; neighbours 1 Fe at 1.91 Å, 2 Ba at 2.56–2.75 Å
F ×8; neighbours 2 Fe at 1.92–1.99 Å, 1 Ba at 3.01 Å
F ×4; neighbours 1 Fe at 1.90 Å, 3 Ba at 2.68–3.26 Å
F ×4; neighbours 1 Fe at 1.93 Å, 4 Ba at 2.81–3.21 Å
Volume 723.0 Å³ per formula unit, formation energy −14134 kJ/mol

### BaFePO4F2
Space group P2_1/c (No. 14), 36 atoms in the conventional cell
Cell: a = 5.212 Å, b = 12.681 Å, c = 7.898 Å, β = 118.09 °
Ba ×4; neighbours 3 F at 2.65–2.71 Å, 9 O at 2.77–3.50 Å
Fe ×2; neighbours 4 O at 1.94–2.01 Å, 2 F at 1.98 Å
Fe ×2; neighbours 4 F at 1.91–1.95 Å, 2 O at 1.99 Å
P ×4; neighbours 4 O at 1.52–1.56 Å
O ×4; neighbours 1 P at 1.54 Å, 1 Fe at 1.94 Å, 2 Ba at 3.09–3.47 Å
O ×4; neighbours 1 P at 1.56 Å, 1 Fe at 2.01 Å, 2 Ba at 2.77–2.88 Å
O ×4; neighbours 1 P at 1.54 Å, 1 Fe at 1.99 Å, 2 Ba at 2.99–3.50 Å
O ×4; neighbours 1 P at 1.52 Å, 3 Ba at 2.83–2.91 Å
F ×4; neighbours 1 Fe at 1.91 Å, 2 Ba at 2.65–2.71 Å
F ×4; neighbours 2 Fe at 1.95–1.98 Å, 1 Ba at 2.65 Å
Volume 115.1 Å³ per formula unit, formation energy −2543 kJ/mol

### RbBa2Fe2F9
Space group P1 (No. 1), 14 atoms in the conventional cell
Cell: a = 5.861 Å, b = 5.934 Å, c = 7.632 Å, α = 90.42 °, β = 112.44 °, γ = 119.31 °
Rb ×1; neighbours 12 F at 2.80–3.19 Å
Ba ×1; neighbours 12 F at 2.67–3.15 Å
Ba ×1; neighbours 12 F at 2.64–3.30 Å
Fe ×1; neighbours 6 F at 1.95–2.17 Å
Fe ×1; neighbours 6 F at 1.96–2.18 Å
F ×1; neighbours 1 Fe at 2.03 Å, 3 Ba at 2.68–3.30 Å, 1 Rb at 2.80 Å
F ×1; neighbours 1 Fe at 1.95 Å, 3 Ba at 2.77–3.25 Å, 1 Rb at 2.81 Å
F ×1; neighbours 1 Fe at 2.03 Å, 3 Ba at 2.70–3.13 Å, 1 Rb at 2.81 Å
F ×1; neighbours 1 Fe at 1.96 Å, 2 Ba at 2.66–2.75 Å, 2 Rb at 2.90–3.06 Å
F ×1; neighbours 1 Fe at 2.02 Å, 2 Ba at 2.64–2.67 Å, 2 Rb at 2.91–3.08 Å
F ×1; neighbours 1 Fe at 2.02 Å, 2 Ba at 2.66–2.70 Å, 2 Rb at 2.95 Å
F ×1; neighbours 2 Fe at 2.05–2.18 Å, 3 Ba at 2.81–3.16 Å, 1 Rb at 2.92 Å
F ×1; neighbours 2 Fe at 2.15 Å, 3 Ba at 2.80–3.07 Å, 1 Rb at 3.12 Å
F ×1; neighbours 2 Fe at 2.08–2.17 Å, 3 Ba at 2.80–3.14 Å, 1 Rb at 3.19 Å
Volume 207.6 Å³ per formula unit, formation energy −4443 kJ/mol